## Crystal structures (calculated, from a machine-learned potential, ±0.05 eV per atom)

Pm3Sc
Space group I4/mmm (No. 139), 8 atoms in the conventional cell
Cell: a = 4.978 Å, c = 9.832 Å
Pm ×4 at 0.5000 0.0000 0.7500
Pm ×2 at 0.5000 0.5000 0.0000
Sc ×2 at 0.5000 0.5000 0.5000
Volume 121.8 Å³ per formula unit, formation energy 0.21 eV per formula unit

Na2GaTa3Si2P4O24
Space group P1 (No. 1), 108 atoms in the conventional cell
Cell: a = 8.616 Å, b = 8.627 Å, c = 22.062 Å, α = 90.12 °, β = 90.03 °, γ = 119.93 °
Na: neighbours 6 O at 2.28–2.66 Å
Ta: neighbours 6 O at 1.86–2.06 Å
Ga: neighbours 6 O at 1.84–2.03 Å
Si: neighbours 4 O at 1.56–1.64 Å
P: neighbours 4 O at 1.49–1.58 Å
O: neighbours 0 to 1 P at 1.49–1.58 Å, 0 to 1 Ga at 1.84–2.03 Å, 0 to 1 Ta at 1.86–2.06 Å, 0 to 1 Si at 1.56–1.64 Å, 0 to 1 Na at 2.28–2.66 Å
Volume 473.7 Å³ per formula unit, formation energy -100.98 eV per formula unit